# LiCuP3O9 polymorphs (computed, machine-learned potential, ±9 kJ/mol)

1) Pnma, 192.5 Å³ per formula unit, relative energy 118.2 kJ/mol; a = 8.907 Å, b = 7.016 Å, c = 12.319 Å
   Li: 3 O at 1.83–1.99 Å
   Cu: 6 O at 1.95–2.41 Å
   P: 4 O at 1.46–1.62 Å
   O: 1 to 2 P at 1.46–1.62 Å, 0 to 1 Cu at 1.95–2.41 Å, 0 to 1 Li at 1.83–1.99 Å

2) P-1, 165.7 Å³ per formula unit, relative energy 18.2 kJ/mol; a = 9.320 Å, b = 9.389 Å, c = 9.446 Å, α = 106.8 °, β = 106.1 °, γ = 111.7 °
   Li: 5 O at 1.96–2.33 Å
   Cu: 6 O at 1.92–2.45 Å
   P: 4 O at 1.47–1.60 Å
   O: 1 to 2 P at 1.47–1.60 Å, 0 to 3 Li at 1.96–2.33 Å, 0 to 2 Cu at 1.92–2.45 Å

3) P2_12_12_1, 153.4 Å³ per formula unit, relative energy 6.3 kJ/mol; a = 8.198 Å, b = 8.306 Å, c = 9.013 Å
   Li: 6 O at 1.98–2.37 Å
   Cu: 6 O at 1.95–2.39 Å
   P: 4 O at 1.47–1.60 Å
   O: 1 to 2 P at 1.47–1.60 Å, 0 to 1 Cu at 1.95–2.39 Å, 0 to 1 Li at 1.98–2.37 Å

4) P-1, 149.9 Å³ per formula unit, relative energy 43.1 kJ/mol; a = 6.290 Å, b = 6.805 Å, c = 7.095 Å, α = 81.1 °, β = 88.2 °, γ = 88.2 °
   Li: 5 O at 1.89–2.16 Å
   Cu: 6 O at 1.90–2.44 Å
   P: 4 O at 1.46–1.61 Å
   O: 1 to 2 P at 1.46–1.61 Å, 0 to 2 Li at 1.89–2.16 Å, 0 to 2 Cu at 1.90–2.44 Å

5) Pbcm, 192.6 Å³ per formula unit, relative energy 90.6 kJ/mol; a = 5.060 Å, b = 11.546 Å, c = 13.184 Å
   Li: 4 O at 2.09–2.17 Å
   Cu: 6 O at 1.93–2.38 Å
   P: 4 O at 1.48–1.58 Å
   O: 1 to 2 P at 1.48–1.58 Å, 0 to 1 Cu at 1.93–2.38 Å, 0 to 1 Li at 2.09–2.17 Å

6) P2_12_12_1, 177.7 Å³ per formula unit, relative energy 98.2 kJ/mol; a = 7.264 Å, b = 7.663 Å, c = 12.765 Å
   Li: 3 O at 1.87–1.99 Å
   Cu: 4 O at 1.90–2.01 Å
   P: 4 O at 1.47–1.61 Å
   O: 1 to 2 P at 1.47–1.61 Å, 0 to 1 Li at 1.87–1.99 Å, 0 to 1 Cu at 1.90–2.01 Å

7) P2_12_12_1, 151.6 Å³ per formula unit, relative energy 0.0 kJ/mol; a = 8.174 Å, b = 8.570 Å, c = 8.656 Å
   Li: 6 O at 2.06–2.17 Å
   Cu: 6 O at 1.95–2.40 Å
   P: 4 O at 1.47–1.61 Å
   O: 1 to 2 P at 1.47–1.61 Å, 0 to 1 Cu at 1.95–2.40 Å, 0 to 1 Li at 2.06–2.17 Å

8) P2_12_12_1, 153.3 Å³ per formula unit, relative energy 74.6 kJ/mol; a = 5.551 Å, b = 9.835 Å, c = 11.235 Å
   Li: 5 O at 2.09–2.37 Å
   Cu: 5 O at 1.94–2.34 Å
   P: 4 O at 1.46–1.61 Å
   O: 1 to 2 P at 1.46–1.61 Å, 0 to 1 Cu at 1.94–2.34 Å, 0 to 1 Li at 2.09–2.37 Å


# Relaxed crystal structures (±3 kJ/mol per atom)

CuP4O11
Space group P-1 (No. 2), 64 atoms in the conventional cell
Cell: a = 9.154 Å, b = 9.218 Å, c = 10.478 Å, α = 69.69 °, β = 70.86 °, γ = 89.74 °
Cu ×2 at 0.2732 0.7260 0.5018; neighbours 6 O at 1.96–2.35 Å
Cu ×2 at 0.2447 0.2236 0.0164; neighbours 5 O at 1.93–2.18 Å
P ×2 at 0.4049 0.0987 0.7610; neighbours 4 O at 1.47–1.61 Å
P ×2 at 0.5936 0.4524 0.2489; neighbours 4 O at 1.47–1.62 Å
P ×2 at 0.0784 0.7629 0.0702; neighbours 4 O at 1.45–1.58 Å
P ×2 at 0.0510 0.4186 0.2217; neighbours 4 O at 1.47–1.61 Å
P ×2 at 0.5943 0.2351 0.0949; neighbours 4 O at 1.44–1.58 Å
P ×2 at 0.2626 0.4181 0.3844; neighbours 4 O at 1.45–1.58 Å
P ×2 at 0.7571 0.9171 0.4396; neighbours 4 O at 1.45–1.58 Å
P ×2 at 0.0886 0.9013 0.2871; neighbours 4 O at 1.47–1.61 Å
O ×2 at 0.3230 0.9653 0.5126; neighbours 1 P at 1.45 Å, 1 Cu at 2.30 Å
O ×2 at 0.7494 0.5271 0.4990; neighbours 1 P at 1.45 Å, 1 Cu at 2.35 Å
O ×2 at 0.8820 0.2247 0.5944; neighbours 1 P at 1.48 Å, 1 Cu at 1.96 Å
O ×2 at 0.5778 0.3488 0.3977; neighbours 1 P at 1.48 Å, 1 Cu at 1.97 Å
O ×2 at 0.6958 0.8556 0.3439; neighbours 2 P at 1.55–1.60 Å
O ×2 at 0.4231 0.9201 0.7749; neighbours 2 P at 1.56–1.61 Å
O ×2 at 0.1678 0.3645 0.1194; neighbours 1 P at 1.47 Å, 1 Cu at 1.95 Å
O ×2 at 0.9854 0.4131 0.8649; neighbours 2 P at 1.56–1.60 Å
O ×2 at 0.7400 0.2350 0.9625; neighbours 2 P at 1.58 Å
O ×2 at 0.0660 0.0290 0.6457; neighbours 2 P at 1.56–1.60 Å
O ×2 at 0.7920 0.9652 0.8091; neighbours 1 P at 1.47 Å, 1 Cu at 1.97 Å
O ×2 at 0.8662 0.5313 0.6830; neighbours 2 P at 1.56–1.61 Å
O ×2 at 0.9696 0.1533 0.0517; neighbours 1 P at 1.45 Å
O ×2 at 0.6909 0.6043 0.1759; neighbours 1 P at 1.47 Å, 1 Cu at 1.98 Å
O ×2 at 0.9757 0.1816 0.7997; neighbours 2 P at 1.55–1.61 Å
O ×2 at 0.5562 0.1971 0.6874; neighbours 1 P at 1.47 Å, 1 Cu at 1.97 Å
O ×2 at 0.4179 0.4735 0.2488; neighbours 2 P at 1.57–1.62 Å
O ×2 at 0.8997 0.3241 0.3136; neighbours 1 P at 1.47 Å, 1 Cu at 1.96 Å
O ×2 at 0.3049 0.0885 0.9072; neighbours 1 P at 1.48 Å, 1 Cu at 1.93 Å
O ×2 at 0.2471 0.2349 0.4282; neighbours 2 P at 1.58 Å
O ×2 at 0.5393 0.7319 0.9499; neighbours 1 P at 1.44 Å, 1 Cu at 2.18 Å
O ×2 at 0.3458 0.6406 0.8592; neighbours 2 P at 1.55–1.61 Å
Volume 194.3 Å³ per formula unit, formation energy -3368 kJ/mol

---

CuPO3
Space group P2_1/c (No. 14), 40 atoms in the conventional cell
Cell: a = 7.335 Å, b = 5.562 Å, c = 13.833 Å, β = 117.87 °
Cu ×4 at 0.2695 0.3904 0.4852; neighbours 3 O at 1.95–2.41 Å
Cu ×4 at 0.2507 0.8229 0.6523; neighbours 2 O at 1.90–1.91 Å
P ×4 at 0.7925 0.1077 0.6079; neighbours 4 O at 1.48–1.60 Å
P ×4 at 0.2064 0.3244 0.7114; neighbours 4 O at 1.48–1.60 Å
O ×4 at 0.6440 0.3004 0.5452; neighbours 1 P at 1.48 Å, 1 Cu at 1.95 Å
O ×4 at 0.8516 0.9305 0.5468; neighbours 1 P at 1.49 Å, 1 Cu at 1.95 Å
O ×4 at 0.1619 0.4961 0.6198; neighbours 1 P at 1.50 Å, 2 Cu at 1.91–2.41 Å
O ×4 at 0.7020 0.9693 0.6769; neighbours 2 P at 1.59 Å
O ×4 at 0.9954 0.2268 0.7041; neighbours 2 P at 1.60 Å
O ×4 at 0.3471 0.1206 0.7253; neighbours 1 P at 1.48 Å, 1 Cu at 1.90 Å
Volume 62.4 Å³ per formula unit, formation energy -889 kJ/mol

---

CuP3O9
Space group P2_12_12_1 (No. 19), 52 atoms in the conventional cell
Cell: a = 8.158 Å, b = 8.340 Å, c = 8.353 Å
Cu ×4 at 0.6343 0.8574 0.6465; neighbours 6 O at 1.93–1.99 Å
P ×4 at 0.5302 0.3183 0.1860; neighbours 4 O at 1.49–1.59 Å
P ×4 at 0.6753 0.4889 0.6913; neighbours 4 O at 1.49–1.59 Å
P ×4 at 0.7100 0.8076 0.0491; neighbours 4 O at 1.48–1.60 Å
O ×4 at 0.5456 0.7727 0.1466; neighbours 2 P at 1.58–1.60 Å
O ×4 at 0.5890 0.6303 0.6236; neighbours 1 P at 1.49 Å, 1 Cu at 1.94 Å
O ×4 at 0.6074 0.8737 0.4179; neighbours 1 P at 1.49 Å, 1 Cu at 1.93 Å
O ×4 at 0.6010 0.4042 0.8311; neighbours 1 P at 1.49 Å, 1 Cu at 1.97 Å
O ×4 at 0.6333 0.1834 0.1261; neighbours 1 P at 1.49 Å, 1 Cu at 1.93 Å
O ×4 at 0.6427 0.4642 0.2400; neighbours 2 P at 1.59 Å
O ×4 at 0.6604 0.8435 0.8831; neighbours 1 P at 1.48 Å, 1 Cu at 1.99 Å
O ×4 at 0.6801 0.0850 0.6422; neighbours 1 P at 1.49 Å, 1 Cu at 1.93 Å
O ×4 at 0.7085 0.3660 0.5504; neighbours 2 P at 1.58 Å
Volume 142.1 Å³ per formula unit, formation energy -2485 kJ/mol

---

CuP3O9
Space group P2_12_12_1 (No. 19), 52 atoms in the conventional cell
Cell: a = 8.197 Å, b = 8.274 Å, c = 8.743 Å
Cu ×4 at 0.1241 0.0975 0.1337; neighbours 6 O at 1.90–2.01 Å
P ×4 at 0.0693 0.9504 0.8260; neighbours 4 O at 1.49–1.59 Å
P ×4 at 0.0648 0.7294 0.0819; neighbours 4 O at 1.48–1.59 Å
P ×4 at 0.2202 0.5630 0.5552; neighbours 4 O at 1.48–1.61 Å
O ×4 at 0.0150 0.7919 0.9161; neighbours 2 P at 1.59 Å
O ×4 at 0.0741 0.1392 0.3503; neighbours 1 P at 1.48 Å, 1 Cu at 1.97 Å
O ×4 at 0.1045 0.5317 0.7008; neighbours 2 P at 1.59–1.61 Å
O ×4 at 0.1328 0.8670 0.1715; neighbours 1 P at 1.49 Å, 1 Cu at 1.94 Å
O ×4 at 0.1385 0.9049 0.6748; neighbours 1 P at 1.49 Å, 1 Cu at 1.98 Å
O ×4 at 0.1143 0.5974 0.4194; neighbours 1 P at 1.50 Å, 1 Cu at 2.01 Å
O ×4 at 0.1437 0.3280 0.0977; neighbours 1 P at 1.48 Å, 1 Cu at 1.94 Å
O ×4 at 0.1717 0.0585 0.9238; neighbours 1 P at 1.50 Å, 1 Cu at 1.90 Å
O ×4 at 0.2054 0.6110 0.0308; neighbours 2 P at 1.58 Å
Volume 148.2 Å³ per formula unit, formation energy -2477 kJ/mol

---

CuPO3
Space group R-3 (No. 148), 90 atoms in the conventional cell
Cell: a = 16.686 Å, c = 5.413 Å
Cu ×18 at 0.8917 0.2719 0.7724; neighbours 2 O at 1.85 Å
P ×18 at 0.1958 0.4734 0.7266; neighbours 4 O at 1.48–1.59 Å
O ×18 at 0.1876 0.5503 0.5724; neighbours 2 P at 1.58 Å
O ×18 at 0.8715 0.3634 0.6463; neighbours 1 P at 1.48 Å, 1 Cu at 1.85 Å
O ×18 at 0.1644 0.3915 0.5642; neighbours 1 P at 1.48 Å, 1 Cu at 1.86 Å
Volume 72.5 Å³ per formula unit, formation energy -898 kJ/mol

---

Cu4P3O12
Space group C2/c (No. 15), 76 atoms in the conventional cell
Cell: a = 11.866 Å, b = 11.902 Å, c = 7.030 Å, β = 119.20 °
Cu ×4 at 0.0000 0.2560 0.2500; neighbours 6 O at 1.95–2.40 Å
Cu ×8 at 0.2825 0.3451 0.8481; neighbours 5 O at 1.86–2.17 Å
Cu ×4 at 0.0000 0.4966 0.7500; neighbours 4 O at 1.82–1.85 Å
P ×4 at 0.0000 0.7212 0.2500; neighbours 4 O at 1.49–1.62 Å
P ×8 at 0.7307 0.6146 0.6241; neighbours 4 O at 1.49–1.63 Å
O ×8 at 0.8801 0.3891 0.1766; neighbours 1 P at 1.63 Å, 2 Cu at 1.85–2.02 Å
O ×8 at 0.3111 0.4993 0.8557; neighbours 1 P at 1.49 Å, 1 Cu at 1.86 Å
O ×8 at 0.0408 0.2147 0.9553; neighbours 1 P at 1.49 Å, 2 Cu at 2.00–2.40 Å
O ×8 at 0.0987 0.3766 0.7661; neighbours 1 P at 1.62 Å, 2 Cu at 1.82–2.00 Å
O ×8 at 0.2720 0.6924 0.7055; neighbours 1 P at 1.53 Å, 1 Cu at 1.90 Å
O ×8 at 0.8459 0.8371 0.6056; neighbours 1 P at 1.53 Å, 2 Cu at 1.95–2.17 Å
Volume 216.7 Å³ per formula unit, formation energy -3123 kJ/mol


# Average Li voltages between lowest structures, 0 K (±0.12 V)

composition without Li,step,Li per unit of it,voltage against Li metal (V)
CuP,LiCu2P2 to Li2CuP,0.5 to 2,1.08


# Cu3P4O14 polymorphs (±14 kJ/mol)

1) P-1, 246.7 Å³ per formula unit, relative energy 66.4 kJ/mol
   Cu: 4 to 5 O at 1.81–2.02 Å
   P: 4 O at 1.47–1.60 Å
   O: 1 to 2 P at 1.47–1.60 Å, 0 to 2 Cu at 1.81–2.02 Å

2) P-1, 240.7 Å³ per formula unit, relative energy 64.9 kJ/mol
   Cu: 5 to 6 O at 1.89–2.42 Å
   P: 4 O at 1.48–1.63 Å
   O: 1 to 2 P at 1.48–1.63 Å, 0 to 2 Cu at 1.89–2.42 Å

3) P2_1/c, 251.2 Å³ per formula unit, relative energy 0.0 kJ/mol
   Cu: 4 to 6 O at 1.80–2.30 Å
   P: 4 O at 1.48–1.59 Å
   O: 1 to 2 P at 1.48–1.59 Å, 0 to 2 Cu at 1.80–2.30 Å


# Relaxed crystal structure (±0.03 eV/atom)

### Li5CuP2O8
Space group P1 (No. 1), 32 atoms in the conventional cell
Cell: a = 5.269 Å, b = 6.077 Å, c = 9.792 Å, α = 89.90 °, β = 89.96 °, γ = 89.99 °
Li ×1 at 0.1511 0.9984 0.7441; neighbours 4 O at 1.94–2.04 Å
Li ×1 at 0.1615 0.0021 0.2475; neighbours 4 O at 1.95–2.01 Å
Li ×1 at 0.3268 0.7604 0.4930; neighbours 4 O at 1.91–1.97 Å
Li ×1 at 0.3252 0.7440 0.9989; neighbours 4 O at 1.92–1.97 Å
Li ×1 at 0.6762 0.7505 0.2435; neighbours 4 O at 1.94–1.97 Å
Li ×1 at 0.8477 0.4951 0.9973; neighbours 4 O at 1.94–2.00 Å
Li ×1 at 0.8395 0.5049 0.4941; neighbours 4 O at 1.95–2.02 Å
Li ×1 at 0.6693 0.2490 0.7438; neighbours 4 O at 1.91–1.97 Å
Li ×1 at 0.6790 0.2560 0.2480; neighbours 4 O at 1.92–1.95 Å
Li ×1 at 0.3271 0.2513 0.4932; neighbours 4 O at 1.93–1.98 Å
Cu ×1 at 0.6572 0.7423 0.7532; neighbours 4 O at 2.04–2.09 Å
Cu ×1 at 0.3375 0.2429 0.0021; neighbours 4 O at 2.04–2.10 Å
P ×1 at 0.8303 0.9948 0.0027; neighbours 4 O at 1.54 Å
P ×1 at 0.8259 0.0052 0.4955; neighbours 4 O at 1.54 Å
P ×1 at 0.1760 0.5041 0.2544; neighbours 4 O at 1.53 Å
P ×1 at 0.1684 0.4966 0.7434; neighbours 4 O at 1.54 Å
O ×1 at 0.8243 0.0063 0.6527; neighbours 1 P at 1.54 Å, 2 Li at 1.91–1.94 Å, 1 Cu at 2.08 Å
O ×1 at 0.1030 0.0057 0.4451; neighbours 1 P at 1.54 Å, 3 Li at 1.96 Å
O ×1 at 0.8308 0.0070 0.1593; neighbours 1 P at 1.54 Å, 3 Li at 1.92–1.95 Å
O ×1 at 0.1022 0.9796 0.9462; neighbours 1 P at 1.54 Å, 2 Li at 1.92–2.00 Å, 1 Cu at 2.10 Å
O ×1 at 0.6870 0.7985 0.4427; neighbours 1 P at 1.54 Å, 3 Li at 1.97–2.02 Å
O ×1 at 0.6816 0.7860 0.9618; neighbours 1 P at 1.54 Å, 2 Li at 1.93–2.00 Å, 1 Cu at 2.06 Å
O ×1 at 0.3155 0.7088 0.1993; neighbours 1 P at 1.54 Å, 3 Li at 1.97–2.01 Å
O ×1 at 0.2916 0.7093 0.6878; neighbours 1 P at 1.54 Å, 2 Li at 1.94–1.99 Å, 1 Cu at 2.04 Å
O ×1 at 0.1689 0.5050 0.9007; neighbours 1 P at 1.54 Å, 2 Li at 1.93 Å, 1 Cu at 2.08 Å
O ×1 at 0.8935 0.4849 0.6910; neighbours 1 P at 1.54 Å, 2 Li at 1.93–1.95 Å, 1 Cu at 2.09 Å
O ×1 at 0.1756 0.5083 0.4111; neighbours 1 P at 1.53 Å, 3 Li at 1.91–1.95 Å
O ×1 at 0.9018 0.5011 0.1999; neighbours 1 P at 1.54 Å, 3 Li at 1.95–2.00 Å
O ×1 at 0.3145 0.2922 0.6939; neighbours 1 P at 1.54 Å, 3 Li at 1.95–2.04 Å
O ×1 at 0.3182 0.2932 0.2097; neighbours 1 P at 1.55 Å, 2 Li at 1.95–1.99 Å, 1 Cu at 2.06 Å
O ×1 at 0.6871 0.2132 0.4442; neighbours 1 P at 1.54 Å, 3 Li at 1.94–2.01 Å
O ×1 at 0.7059 0.2035 0.9426; neighbours 1 P at 1.54 Å, 2 Li at 1.97–2.00 Å, 1 Cu at 2.04 Å
Volume 156.8 Å³ per formula unit, formation energy -2.485 eV/atom


# CuP3O9 polymorphs (±7 meV/atom)

1) P2_12_12_1, 142.1 Å³ per formula unit, energy above the lowest 0 meV/atom; a = 8.158 Å, b = 8.340 Å, c = 8.353 Å
   Cu: 6 O at 1.93–1.99 Å
   P: 4 O at 1.48–1.60 Å
   O: 1 to 2 P at 1.48–1.60 Å, 0 to 1 Cu at 1.93–1.99 Å

2) P2_12_12_1, 148.2 Å³ per formula unit, energy above the lowest 7 meV/atom; a = 8.197 Å, b = 8.274 Å, c = 8.743 Å
   Cu: 6 O at 1.90–2.01 Å
   P: 4 O at 1.48–1.61 Å
   O: 1 to 2 P at 1.48–1.61 Å, 0 to 1 Cu at 1.90–2.01 Å

3) P-1, 172.8 Å³ per formula unit, energy above the lowest 49 meV/atom; a = 9.500 Å, b = 9.552 Å, c = 9.823 Å, α = 109.0 °, β = 103.3 °, γ = 114.9 °
   Cu: 5 O at 1.92–2.39 Å
   P: 4 O at 1.47–1.63 Å
   O: 1 to 2 P at 1.47–1.63 Å, 0 to 1 Cu at 1.92–2.39 Å